# Relaxed crystal structures (calculated, from a machine-learned potential, ±3 kJ/mol per atom)

### MgFe12O12F12
Space group Pm (No. 6), 37 atoms in the conventional cell
Cell: a = 9.174 Å, b = 3.031 Å, c = 14.472 Å, β = 92.67 °
Mg ×1 at 0.8651 0.5000 0.0511; neighbours 4 O at 1.92–2.06 Å
Fe ×1 at 0.0663 0.0000 0.9756; neighbours 1 F at 1.96 Å, 4 O at 1.99–2.11 Å
Fe ×1 at 0.9814 0.0000 0.3363; neighbours 3 O at 1.91 Å, 3 F at 2.06–2.12 Å
Fe ×1 at 0.9972 0.0000 0.6702; neighbours 6 F at 2.01–2.09 Å
Fe ×1 at 0.7277 0.5000 0.1975; neighbours 3 O at 1.84–1.99 Å, 3 F at 2.01–2.17 Å
Fe ×1 at 0.7581 0.5000 0.4847; neighbours 3 O at 1.90 Å, 3 F at 2.04–2.12 Å
Fe ×1 at 0.7488 0.5000 0.8512; neighbours 3 O at 1.88–1.94 Å, 3 F at 2.09–2.17 Å
Fe ×1 at 0.4817 0.0000 0.3579; neighbours 3 O at 1.85–1.91 Å, 3 F at 2.06–2.12 Å
Fe ×1 at 0.4822 0.0000 0.9942; neighbours 4 O at 1.91–2.07 Å, 2 F at 2.11 Å
Fe ×1 at 0.5026 0.0000 0.6576; neighbours 3 O at 1.88–1.90 Å, 3 F at 2.03–2.11 Å
Fe ×1 at 0.2515 0.5000 0.1532; neighbours 3 O at 1.92 Å, 3 F at 2.08–2.20 Å
Fe ×1 at 0.2652 0.5000 0.5041; neighbours 3 O at 1.88 Å, 3 F at 2.09 Å
Fe ×1 at 0.3020 0.5000 0.8139; neighbours 3 O at 1.88–1.90 Å, 3 F at 2.06–2.08 Å
O ×1 at 0.8842 0.5000 0.2817; neighbours 3 Fe at 1.84–1.91 Å
O ×1 at 0.9230 0.5000 0.9255; neighbours 3 Fe at 1.88–2.11 Å, 1 Mg at 1.92 Å
O ×1 at 0.8081 0.0000 0.1272; neighbours 2 Mg at 1.96 Å, 2 Fe at 1.99 Å
O ×1 at 0.8562 0.0000 0.4393; neighbours 3 Fe at 1.90–1.92 Å
O ×1 at 0.6574 0.0000 0.9087; neighbours 3 Fe at 1.94–2.07 Å
O ×1 at 0.5910 0.5000 0.4014; neighbours 3 Fe at 1.91 Å
O ×1 at 0.3925 0.5000 0.9350; neighbours 3 Fe at 1.90 Å
O ×1 at 0.4108 0.5000 0.6003; neighbours 3 Fe at 1.88–1.90 Å
O ×1 at 0.3478 0.0000 0.1030; neighbours 3 Fe at 1.92–2.04 Å
O ×1 at 0.3346 0.0000 0.4408; neighbours 3 Fe at 1.85–1.90 Å
O ×1 at 0.3879 0.0000 0.7623; neighbours 3 Fe at 1.88 Å
O ×1 at 0.0896 0.5000 0.0644; neighbours 3 Fe at 1.92–1.99 Å, 1 Mg at 2.06 Å
F ×1 at 0.8907 0.5000 0.6018; neighbours 3 Fe at 2.03 Å
F ×1 at 0.8521 0.0000 0.7697; neighbours 3 Fe at 2.01–2.17 Å
F ×1 at 0.6074 0.0000 0.2435; neighbours 3 Fe at 2.01–2.06 Å
F ×1 at 0.6593 0.0000 0.5634; neighbours 3 Fe at 2.03–2.12 Å
F ×1 at 0.5943 0.5000 0.0695; neighbours 3 Fe at 2.11–2.17 Å
F ×1 at 0.6257 0.5000 0.7260; neighbours 3 Fe at 2.09–2.11 Å
F ×1 at 0.3797 0.5000 0.2760; neighbours 3 Fe at 2.08–2.12 Å
F ×1 at 0.1401 0.0000 0.2344; neighbours 3 Fe at 2.12–2.20 Å
F ×1 at 0.1686 0.0000 0.8598; neighbours 3 Fe at 1.96–2.08 Å
F ×1 at 0.1434 0.0000 0.5633; neighbours 3 Fe at 2.09 Å
F ×1 at 0.0991 0.5000 0.4002; neighbours 3 Fe at 2.06–2.09 Å
F ×1 at 0.1268 0.5000 0.7200; neighbours 3 Fe at 2.04–2.06 Å
Volume 402.0 Å³ per formula unit, formation energy -7428 kJ/mol

---

### MgFe4O4F4
Space group P1 (No. 1), 13 atoms in the conventional cell
Cell: a = 2.969 Å, b = 5.240 Å, c = 9.768 Å, α = 101.60 °, β = 90.24 °, γ = 90.30 °
Mg ×1 at 0.9794 0.8764 0.7376; neighbours 3 F at 1.92–2.01 Å, 3 O at 1.95–2.21 Å
Fe ×1 at 0.9870 0.0664 0.0241; neighbours 3 O at 1.82–2.01 Å, 2 F at 2.05 Å
Fe ×1 at 0.9914 0.1205 0.4524; neighbours 2 O at 1.87–1.89 Å, 2 F at 2.06 Å
Fe ×1 at 0.4898 0.5908 0.2456; neighbours 4 O at 1.93–2.00 Å, 2 F at 2.06–2.20 Å
Fe ×1 at 0.4810 0.3712 0.7673; neighbours 3 O at 1.99–2.11 Å, 3 F at 2.08–2.16 Å
O ×1 at 0.4855 0.0797 0.8875; neighbours 3 Fe at 2.01–2.11 Å, 2 Mg at 2.20 Å
O ×1 at 0.9879 0.3852 0.1393; neighbours 3 Fe at 1.82–2.00 Å
O ×1 at 0.9907 0.1803 0.6498; neighbours 3 Fe at 1.89–2.04 Å, 1 Mg at 1.95 Å
O ×1 at 0.9924 0.7874 0.3401; neighbours 3 Fe at 1.87–1.93 Å
F ×1 at 0.4918 0.3307 0.3781; neighbours 3 Fe at 2.06 Å
F ×1 at 0.9721 0.6264 0.8688; neighbours 1 Mg at 2.01 Å, 2 Fe at 2.08–2.13 Å
F ×1 at 0.4868 0.8798 0.1104; neighbours 3 Fe at 2.05–2.20 Å
F ×1 at 0.4767 0.6776 0.6489; neighbours 2 Mg at 1.92 Å, 1 Fe at 2.16 Å
Volume 148.9 Å³ per formula unit, formation energy -2730 kJ/mol

---

### MgFe8O8F8
Space group Pm (No. 6), 25 atoms in the conventional cell
Cell: a = 9.479 Å, b = 3.044 Å, c = 9.572 Å, β = 94.09 °
Mg ×1 at 0.0139 0.0000 0.7678; neighbours 4 O at 1.93–2.11 Å, 2 F at 1.99 Å
Fe ×1 at 0.9589 0.5000 0.0250; neighbours 3 O at 1.83–1.92 Å, 3 F at 2.08–2.19 Å
Fe ×1 at 0.0082 0.5000 0.4943; neighbours 6 O at 1.93–2.22 Å
Fe ×1 at 0.7746 0.0000 0.2620; neighbours 3 O at 1.86–1.90 Å, 3 F at 2.08–2.15 Å
Fe ×1 at 0.7483 0.0000 0.7494; neighbours 3 F at 1.99–2.14 Å, 3 O at 2.02–2.11 Å
Fe ×1 at 0.4990 0.5000 0.4689; neighbours 3 O at 1.88–1.92 Å, 3 F at 1.97–2.12 Å
Fe ×1 at 0.4874 0.5000 0.0059; neighbours 6 F at 2.04–2.13 Å
Fe ×1 at 0.2367 0.0000 0.2736; neighbours 3 O at 1.89–1.91 Å, 3 F at 2.04–2.20 Å
Fe ×1 at 0.3071 0.0000 0.6888; neighbours 3 O at 1.83–1.84 Å, 1 F at 1.97 Å
O ×1 at 0.9054 0.0000 0.4169; neighbours 3 Fe at 1.86–1.93 Å
O ×1 at 0.8833 0.0000 0.9224; neighbours 3 Fe at 1.92–2.02 Å, 1 Mg at 2.00 Å
O ×1 at 0.8434 0.5000 0.1704; neighbours 3 Fe at 1.83–1.90 Å
O ×1 at 0.8808 0.5000 0.6801; neighbours 3 Fe at 2.11–2.22 Å, 2 Mg at 2.11 Å
O ×1 at 0.4123 0.0000 0.3848; neighbours 3 Fe at 1.88–1.91 Å
O ×1 at 0.3947 0.5000 0.6341; neighbours 3 Fe at 1.83–1.92 Å
O ×1 at 0.1533 0.5000 0.3517; neighbours 3 Fe at 1.89–2.01 Å
O ×1 at 0.1249 0.0000 0.6070; neighbours 3 Fe at 1.84–2.13 Å, 1 Mg at 1.93 Å
F ×1 at 0.6571 0.5000 0.3464; neighbours 3 Fe at 1.97–2.08 Å
F ×1 at 0.6282 0.5000 0.8448; neighbours 3 Fe at 2.11–2.14 Å
F ×1 at 0.5957 0.0000 0.1102; neighbours 3 Fe at 2.05–2.15 Å
F ×1 at 0.6199 0.0000 0.5757; neighbours 3 Fe at 1.99–2.12 Å
F ×1 at 0.3778 0.0000 0.8869; neighbours 3 Fe at 1.97–2.13 Å
F ×1 at 0.3333 0.5000 0.1449; neighbours 3 Fe at 2.04–2.20 Å
F ×1 at 0.1142 0.5000 0.8657; neighbours 2 Mg at 1.99 Å, 1 Fe at 2.19 Å
F ×1 at 0.0903 0.0000 0.1070; neighbours 3 Fe at 2.04–2.08 Å
Volume 275.4 Å³ per formula unit, formation energy -5141 kJ/mol

---

### MgFe6O9F3
Space group P1 (No. 1), 19 atoms in the conventional cell
Cell: a = 5.577 Å, b = 5.769 Å, c = 7.037 Å, α = 70.38 °, β = 73.64 °, γ = 80.87 °
Mg ×1 at 0.0231 0.5067 0.4963; neighbours 1 F at 1.92 Å, 5 O at 1.95–2.13 Å
Fe ×1 at 0.3319 0.3150 0.1577; neighbours 4 O at 1.87–2.15 Å, 2 F at 1.99–2.06 Å
Fe ×1 at 0.4083 0.2499 0.6846; neighbours 5 O at 1.83–2.08 Å
Fe ×1 at 0.6296 0.6824 0.3332; neighbours 5 O at 1.81–2.60 Å, 1 F at 2.07 Å
Fe ×1 at 0.6560 0.6621 0.8528; neighbours 4 O at 1.92–2.11 Å, 2 F at 1.93–2.07 Å
Fe ×1 at 0.9689 0.0252 0.5026; neighbours 4 O at 1.85–2.05 Å, 2 F at 2.08–2.14 Å
Fe ×1 at 0.9377 0.0653 0.0021; neighbours 5 O at 1.88–2.09 Å
O ×1 at 0.0736 0.1528 0.6949; neighbours 3 Fe at 1.99–2.01 Å, 1 Mg at 2.08 Å
O ×1 at 0.7212 0.7951 0.0514; neighbours 3 Fe at 1.81–2.00 Å
O ×1 at 0.3998 0.4588 0.3807; neighbours 3 Fe at 1.85–2.15 Å, 1 Mg at 2.04 Å
O ×1 at 0.9042 0.8522 0.3125; neighbours 3 Fe at 1.89–2.09 Å, 1 Mg at 2.10 Å
O ×1 at 0.2513 0.1905 0.9709; neighbours 3 Fe at 1.87–1.93 Å
O ×1 at 0.6273 0.5273 0.6164; neighbours 3 Fe at 1.89–2.11 Å, 1 Mg at 2.13 Å
O ×1 at 0.9864 0.3360 0.3098; neighbours 3 Fe at 1.85–2.60 Å, 1 Mg at 1.95 Å
O ×1 at 0.6376 0.9901 0.6635; neighbours 3 Fe at 1.83–1.92 Å
O ×1 at 0.6849 0.3219 0.0171; neighbours 3 Fe at 1.88–1.94 Å
F ×1 at 0.0289 0.6688 0.6919; neighbours 1 Mg at 1.92 Å, 2 Fe at 2.07 Å
F ×1 at 0.3570 0.9654 0.3634; neighbours 3 Fe at 2.06–2.14 Å
F ×1 at 0.3009 0.6632 0.9813; neighbours 2 Fe at 1.93–1.99 Å
Volume 204.1 Å³ per formula unit, formation energy -3494 kJ/mol

---

### MgFe6O6F6
Space group Pm (No. 6), 19 atoms in the conventional cell
Cell: a = 5.021 Å, b = 2.967 Å, c = 14.005 Å, β = 94.03 °
Mg ×1 at 0.5448 0.5000 0.3413; neighbours 2 F at 1.88–1.96 Å, 4 O at 2.02–2.19 Å
Fe ×1 at 0.0172 0.0000 0.9891; neighbours 4 O at 1.92–2.01 Å, 2 F at 2.06–2.20 Å
Fe ×1 at 0.0499 0.0000 0.3226; neighbours 2 O at 2.00 Å, 4 F at 2.08–2.11 Å
Fe ×1 at 0.9678 0.0000 0.6741; neighbours 3 O at 1.90–1.92 Å, 3 F at 2.07–2.09 Å
Fe ×1 at 0.6040 0.5000 0.1464; neighbours 3 O at 1.80–2.05 Å, 3 F at 2.01–2.36 Å
Fe ×1 at 0.3745 0.5000 0.5263; neighbours 3 O at 1.88–2.16 Å, 2 F at 2.07 Å
Fe ×1 at 0.4259 0.5000 0.8317; neighbours 3 O at 1.89 Å, 3 F at 2.12–2.16 Å
O ×1 at 0.0824 0.5000 0.6033; neighbours 3 Fe at 1.88–1.90 Å
O ×1 at 0.1859 0.5000 0.9309; neighbours 3 Fe at 1.90–1.92 Å
O ×1 at 0.2723 0.0000 0.7654; neighbours 3 Fe at 1.89–1.92 Å
O ×1 at 0.3751 0.0000 0.4140; neighbours 3 Fe at 2.00–2.16 Å, 2 Mg at 2.02 Å
O ×1 at 0.6989 0.0000 0.2439; neighbours 3 Fe at 2.01–2.05 Å, 2 Mg at 2.19 Å
O ×1 at 0.8658 0.5000 0.0652; neighbours 3 Fe at 1.80–2.01 Å
F ×1 at 0.2427 0.5000 0.2453; neighbours 1 Mg at 1.96 Å, 3 Fe at 2.11–2.36 Å
F ×1 at 0.3727 0.0000 0.0899; neighbours 3 Fe at 2.01–2.20 Å
F ×1 at 0.6097 0.0000 0.5909; neighbours 3 Fe at 2.07 Å
F ×1 at 0.6698 0.0000 0.9012; neighbours 3 Fe at 2.06–2.12 Å
F ×1 at 0.8862 0.5000 0.4052; neighbours 1 Mg at 1.88 Å, 2 Fe at 2.08 Å
F ×1 at 0.7681 0.5000 0.7467; neighbours 3 Fe at 2.09–2.16 Å
Volume 208.1 Å³ per formula unit, formation energy -3907 kJ/mol

---

### MgFe12O12F12
Space group Pm (No. 6), 37 atoms in the conventional cell
Cell: a = 9.387 Å, b = 3.052 Å, c = 14.104 Å, β = 92.80 °
Mg ×1 at 0.7213 0.5000 0.3213; neighbours 4 O at 1.95–2.13 Å, 2 F at 1.97 Å
Fe ×1 at 0.0212 0.0000 0.9825; neighbours 5 O at 1.97–1.99 Å, 1 F at 2.00 Å
Fe ×1 at 0.9868 0.0000 0.3238; neighbours 3 O at 1.97–2.00 Å, 3 F at 2.02 Å
Fe ×1 at 0.9908 0.0000 0.6791; neighbours 6 F at 1.97–2.09 Å
Fe ×1 at 0.8119 0.5000 0.1258; neighbours 3 O at 1.78–1.90 Å, 1 F at 1.93 Å
Fe ×1 at 0.7399 0.5000 0.5017; neighbours 3 F at 1.97–2.08 Å, 3 O at 2.04–2.21 Å
Fe ×1 at 0.7440 0.5000 0.8573; neighbours 3 O at 1.86–1.91 Å, 3 F at 2.11–2.19 Å
Fe ×1 at 0.4573 0.0000 0.3595; neighbours 3 O at 1.83–1.95 Å, 3 F at 2.06–2.26 Å
Fe ×1 at 0.4948 0.0000 0.9979; neighbours 4 O at 1.89–1.99 Å, 2 F at 2.19 Å
Fe ×1 at 0.4854 0.0000 0.6675; neighbours 3 O at 1.87–1.93 Å, 3 F at 2.04–2.09 Å
Fe ×1 at 0.2622 0.5000 0.1422; neighbours 3 O at 1.84–1.90 Å, 3 F at 2.12–2.29 Å
Fe ×1 at 0.2521 0.5000 0.5104; neighbours 3 O at 1.86–1.91 Å, 3 F at 2.08–2.20 Å
Fe ×1 at 0.2891 0.5000 0.8291; neighbours 3 O at 1.88 Å, 3 F at 2.07 Å
O ×1 at 0.8956 0.5000 0.2514; neighbours 3 Fe at 1.90–2.00 Å, 1 Mg at 1.95 Å
O ×1 at 0.9238 0.5000 0.9181; neighbours 3 Fe at 1.86–1.98 Å
O ×1 at 0.8702 0.0000 0.0752; neighbours 3 Fe at 1.78–1.97 Å
O ×1 at 0.8223 0.0000 0.4056; neighbours 3 Fe at 1.97–2.21 Å, 2 Mg at 2.13 Å
O ×1 at 0.6562 0.0000 0.9116; neighbours 3 Fe at 1.91–1.99 Å
O ×1 at 0.5659 0.5000 0.4091; neighbours 3 Fe at 1.95–2.04 Å, 1 Mg at 1.96 Å
O ×1 at 0.4093 0.5000 0.9399; neighbours 3 Fe at 1.88 Å
O ×1 at 0.4001 0.5000 0.6035; neighbours 3 Fe at 1.86–1.93 Å
O ×1 at 0.3667 0.0000 0.1058; neighbours 3 Fe at 1.90–1.98 Å
O ×1 at 0.3107 0.0000 0.4409; neighbours 3 Fe at 1.83–1.91 Å
O ×1 at 0.3624 0.0000 0.7681; neighbours 3 Fe at 1.87–1.90 Å
O ×1 at 0.1134 0.5000 0.0526; neighbours 3 Fe at 1.84–1.99 Å
F ×1 at 0.9005 0.5000 0.5972; neighbours 3 Fe at 1.97–2.07 Å
F ×1 at 0.8324 0.0000 0.7657; neighbours 3 Fe at 1.97–2.19 Å
F ×1 at 0.6314 0.0000 0.2539; neighbours 2 Mg at 1.97 Å, 1 Fe at 2.26 Å
F ×1 at 0.6507 0.0000 0.5791; neighbours 3 Fe at 2.04–2.08 Å
F ×1 at 0.6145 0.5000 0.0801; neighbours 3 Fe at 1.93–2.19 Å
F ×1 at 0.6024 0.5000 0.7361; neighbours 3 Fe at 2.09–2.11 Å
F ×1 at 0.3771 0.5000 0.2751; neighbours 3 Fe at 2.06–2.12 Å
F ×1 at 0.1462 0.0000 0.2323; neighbours 3 Fe at 2.02–2.29 Å
F ×1 at 0.1723 0.0000 0.8876; neighbours 3 Fe at 2.00–2.07 Å
F ×1 at 0.1373 0.0000 0.5720; neighbours 3 Fe at 2.08 Å
F ×1 at 0.0794 0.5000 0.3994; neighbours 3 Fe at 2.03–2.20 Å
F ×1 at 0.1095 0.5000 0.7378; neighbours 3 Fe at 2.04–2.07 Å
Volume 403.5 Å³ per formula unit, formation energy -7523 kJ/mol

---

### MgFe8O8F8
Space group Pm (No. 6), 25 atoms in the conventional cell
Cell: a = 9.458 Å, b = 3.056 Å, c = 9.668 Å, β = 91.88 °
Mg ×1 at 0.4778 0.5000 0.7462; neighbours 4 F at 1.90–1.98 Å, 2 O at 2.16 Å
Fe ×1 at 0.0090 0.0000 0.0128; neighbours 3 O at 1.88–1.92 Å, 3 F at 2.10–2.12 Å
Fe ×1 at 0.0210 0.0000 0.4817; neighbours 6 O at 1.92–2.15 Å
Fe ×1 at 0.2274 0.5000 0.2500; neighbours 3 O at 1.86–1.92 Å, 3 F at 2.11–2.13 Å
Fe ×1 at 0.0986 0.5000 0.7276; neighbours 4 O at 1.83–1.94 Å
Fe ×1 at 0.5287 0.0000 0.4762; neighbours 3 O at 1.89–1.98 Å, 3 F at 2.06–2.11 Å
Fe ×1 at 0.5055 0.0000 0.0281; neighbours 6 F at 1.96–2.11 Å
Fe ×1 at 0.7716 0.5000 0.2806; neighbours 3 O at 1.87–1.91 Å, 3 F at 2.07–2.14 Å
Fe ×1 at 0.7663 0.5000 0.7221; neighbours 3 O at 1.94–2.15 Å, 3 F at 2.12–2.46 Å
O ×1 at 0.1130 0.5000 0.4022; neighbours 3 Fe at 1.86–1.93 Å
O ×1 at 0.0789 0.5000 0.9169; neighbours 3 Fe at 1.85–1.92 Å
O ×1 at 0.1469 0.0000 0.1571; neighbours 3 Fe at 1.88–1.92 Å
O ×1 at 0.1663 0.0000 0.6505; neighbours 3 Fe at 1.83–2.10 Å
O ×1 at 0.6139 0.5000 0.3985; neighbours 3 Fe at 1.89 Å
O ×1 at 0.6151 0.0000 0.6661; neighbours 3 Fe at 1.98–2.15 Å, 2 Mg at 2.16 Å
O ×1 at 0.8624 0.0000 0.3523; neighbours 3 Fe at 1.87–1.92 Å
O ×1 at 0.9304 0.5000 0.6076; neighbours 4 Fe at 1.94–2.15 Å
F ×1 at 0.3608 0.0000 0.3354; neighbours 3 Fe at 2.06–2.13 Å
F ×1 at 0.3896 0.0000 0.8414; neighbours 2 Mg at 1.98 Å, 1 Fe at 2.08 Å
F ×1 at 0.3937 0.5000 0.1096; neighbours 3 Fe at 2.03–2.11 Å
F ×1 at 0.4045 0.5000 0.5609; neighbours 1 Mg at 1.90 Å, 2 Fe at 2.11 Å
F ×1 at 0.6019 0.5000 0.9141; neighbours 1 Mg at 1.97 Å, 3 Fe at 2.11–2.46 Å
F ×1 at 0.6638 0.0000 0.1640; neighbours 3 Fe at 1.96–2.14 Å
F ×1 at 0.8474 0.0000 0.8549; neighbours 3 Fe at 2.12 Å
F ×1 at 0.8916 0.5000 0.1049; neighbours 3 Fe at 2.07–2.10 Å
Volume 279.3 Å³ per formula unit, formation energy -5167 kJ/mol

---

### MgFe12O12F12
Space group Pm (No. 6), 37 atoms in the conventional cell
Cell: a = 9.452 Å, b = 3.025 Å, c = 14.109 Å, β = 92.36 °
Mg ×1 at 0.2259 0.5000 0.9877; neighbours 4 O at 1.93–2.13 Å, 2 F at 2.02 Å
Fe ×1 at 0.9482 0.0000 0.0205; neighbours 5 O at 1.86–2.03 Å
Fe ×1 at 0.9760 0.0000 0.3322; neighbours 3 O at 1.90 Å, 3 F at 2.08–2.10 Å
Fe ×1 at 0.9983 0.0000 0.6685; neighbours 6 F at 2.02–2.10 Å
Fe ×1 at 0.7462 0.5000 0.1753; neighbours 3 O at 1.88 Å, 3 F at 2.09–2.13 Å
Fe ×1 at 0.7584 0.5000 0.4814; neighbours 3 O at 1.88–1.90 Å, 3 F at 2.07–2.12 Å
Fe ×1 at 0.7433 0.5000 0.8500; neighbours 3 O at 1.86–1.92 Å, 3 F at 2.12–2.16 Å
Fe ×1 at 0.4945 0.0000 0.3497; neighbours 3 O at 1.89 Å, 3 F at 2.07–2.13 Å
Fe ×1 at 0.4971 0.0000 0.9881; neighbours 4 O at 1.92–2.14 Å, 2 F at 2.04 Å
Fe ×1 at 0.5028 0.0000 0.6473; neighbours 3 O at 1.89–1.92 Å, 3 F at 1.99–2.11 Å
Fe ×1 at 0.2372 0.5000 0.1653; neighbours 3 O at 1.99–2.13 Å, 3 F at 2.01–2.09 Å
Fe ×1 at 0.2682 0.5000 0.4927; neighbours 3 O at 1.90 Å, 3 F at 2.05–2.15 Å
Fe ×1 at 0.3022 0.5000 0.8019; neighbours 3 O at 1.83–1.91 Å, 3 F at 1.97–2.40 Å
O ×1 at 0.8929 0.5000 0.2702; neighbours 3 Fe at 1.89 Å
O ×1 at 0.8939 0.5000 0.9393; neighbours 3 Fe at 1.86–1.95 Å
O ×1 at 0.8077 0.0000 0.1087; neighbours 3 Fe at 1.86–1.88 Å
O ×1 at 0.8512 0.0000 0.4342; neighbours 3 Fe at 1.88 Å
O ×1 at 0.6457 0.0000 0.8993; neighbours 3 Fe at 1.92 Å
O ×1 at 0.5915 0.5000 0.4014; neighbours 3 Fe at 1.90 Å
O ×1 at 0.4034 0.5000 0.9216; neighbours 3 Fe at 1.91–1.97 Å, 1 Mg at 1.95 Å
O ×1 at 0.4172 0.5000 0.5878; neighbours 3 Fe at 1.89 Å
O ×1 at 0.3181 0.0000 0.0763; neighbours 2 Mg at 2.13 Å, 3 Fe at 2.13 Å
O ×1 at 0.3354 0.0000 0.4268; neighbours 3 Fe at 1.89 Å
O ×1 at 0.3706 0.0000 0.7472; neighbours 3 Fe at 1.83–1.92 Å
O ×1 at 0.0715 0.5000 0.0736; neighbours 1 Mg at 1.93 Å, 3 Fe at 1.99–2.03 Å
F ×1 at 0.8974 0.5000 0.5984; neighbours 3 Fe at 2.02–2.07 Å
F ×1 at 0.8488 0.0000 0.7695; neighbours 3 Fe at 2.05–2.16 Å
F ×1 at 0.6295 0.0000 0.2378; neighbours 3 Fe at 2.07–2.09 Å
F ×1 at 0.6676 0.0000 0.5643; neighbours 3 Fe at 1.99–2.12 Å
F ×1 at 0.5757 0.5000 0.0715; neighbours 3 Fe at 2.04–2.13 Å
F ×1 at 0.6135 0.5000 0.7235; neighbours 3 Fe at 2.11 Å
F ×1 at 0.3970 0.5000 0.2636; neighbours 3 Fe at 2.01–2.13 Å
F ×1 at 0.1476 0.0000 0.2450; neighbours 3 Fe at 2.08 Å
F ×1 at 0.1730 0.0000 0.8977; neighbours 2 Mg at 2.02 Å, 2 Fe at 2.40 Å
F ×1 at 0.1552 0.0000 0.5670; neighbours 3 Fe at 2.10–2.15 Å
F ×1 at 0.0919 0.5000 0.4029; neighbours 3 Fe at 2.05–2.10 Å
F ×1 at 0.1127 0.5000 0.7374; neighbours 3 Fe at 1.97–2.08 Å
Volume 403.0 Å³ per formula unit, formation energy -7570 kJ/mol